Relaxed crystal structures (computed, ±0.03 eV/atom)

Pr3I
Space group P6_3/mmc (No. 194), 8 atoms in the conventional cell
Cell: a = 6.855 Å, c = 5.716 Å
Pr ×6 at 0.1685 0.3371 0.2500; neighbours 4 I at 3.43–3.46 Å
I ×2 at 0.3333 0.6667 0.7500; neighbours 12 Pr at 3.43–3.46 Å
Volume 116.3 Å³ per formula unit, formation energy −0.218 eV/atom

PrI6
Space group P1 (No. 1), 7 atoms in the conventional cell
Cell: a = 4.530 Å, b = 6.169 Å, c = 21.711 Å, α = 89.83 °, β = 89.53 °, γ = 87.11 °
Pr ×1 at 0.3821 0.1408 0.0852; neighbours 7 I at 3.06–3.23 Å
I ×1 at 0.6906 0.0880 0.8075; neighbours 1 I at 2.69 Å
I ×1 at 0.8934 0.1230 0.1832; neighbours 2 Pr at 3.06–3.16 Å
I ×1 at 0.8953 0.9343 0.9982; neighbours 1 I at 3.19 Å, 2 Pr at 3.20–3.23 Å
I ×1 at 0.4867 0.7149 0.8508; neighbours 1 I at 2.69 Å
I ×1 at 0.4550 0.6287 0.1160; neighbours 2 Pr at 3.12–3.23 Å
I ×1 at 0.1969 0.3703 0.9592; neighbours 1 Pr at 3.18 Å, 1 I at 3.19 Å
Volume 605.9 Å³ per formula unit, formation energy −0.732 eV/atom

Rb2PrI5
Space group Pnma (No. 62), 32 atoms in the conventional cell
Cell: a = 14.368 Å, b = 9.934 Å, c = 9.114 Å
Rb ×8 at 0.1711 0.0075 0.4286; neighbours 9 I at 3.61–4.20 Å
Pr ×4 at 0.4937 0.7500 0.4209; neighbours 7 I at 3.15–3.25 Å
I ×4 at 0.3131 0.7500 0.6163; neighbours 1 Pr at 3.15 Å, 4 Rb at 3.69–3.74 Å
I ×8 at 0.4293 0.0471 0.3265; neighbours 2 Pr at 3.21–3.25 Å, 3 Rb at 3.84–4.20 Å
I ×4 at 0.4933 0.7500 0.0704; neighbours 1 Pr at 3.19 Å, 4 Rb at 3.61 Å
I ×4 at 0.2075 0.7500 0.1533; neighbours 1 Pr at 3.15 Å, 4 Rb at 3.61 Å
Volume 325.2 Å³ per formula unit, formation energy −1.727 eV/atom

Pr3RuI3
Space group P2_1/m (No. 11), 14 atoms in the conventional cell
Cell: a = 9.184 Å, b = 4.210 Å, c = 12.185 Å, β = 92.98 °
Pr ×2 at 0.8170 0.2500 0.6205; neighbours 4 I at 3.21–3.40 Å
Pr ×2 at 0.6179 0.7500 0.8348; neighbours 5 I at 3.20–3.43 Å
Pr ×2 at 0.6013 0.7500 0.3904; neighbours 3 I at 3.37–3.44 Å
Ru ×2 at 0.6120 0.7500 0.6246
I ×2 at 0.6407 0.7500 0.1167; neighbours 4 Pr at 3.25–3.43 Å
I ×2 at 0.8763 0.2500 0.8822; neighbours 3 Pr at 3.20 Å
I ×2 at 0.1072 0.7500 0.6404; neighbours 5 Pr at 3.29–3.44 Å
Volume 235.2 Å³ per formula unit, formation energy −1.139 eV/atom